## Relaxed crystal structure (computed, from a machine-learned potential, ±3 kJ/mol per atom)

CuSbAs2O7
Space group I4_1/a (No. 88), 176 atoms in the conventional cell, origin choice 2
Cell: a = 15.999 Å, c = 10.310 Å
Cu ×16 at 0.9778 0.5636 0.2702
Sb ×16 at 0.8178 0.5892 0.5003
As ×16 at 0.8398 0.6729 0.1826
As ×16 at 0.1188 0.3258 0.1299
O ×16 at 0.0334 0.0812 0.2673
O ×16 at 0.0215 0.8453 0.9500
O ×16 at 0.1831 0.8151 0.6052
O ×16 at 0.3780 0.5764 0.3335
O ×16 at 0.8458 0.6796 0.3668
O ×16 at 0.7958 0.5208 0.6508
O ×16 at 0.7747 0.3368 0.6852
Volume 164.9 Å³ per formula unit, formation energy -1135 kJ/mol